## Crystal structures (calculated, from a machine-learned potential, ±0.05 eV per atom)

### Ba2VO4
Space group P2_1/c (No. 14), 28 atoms in the conventional cell
Cell: a = 6.097 Å, b = 7.648 Å, c = 11.562 Å, β = 117.97 °
Ba ×4 at 0.5275 0.5039 0.3040
Ba ×4 at 0.8161 0.1543 0.5760
V ×4 at 0.8405 0.7196 0.5818
O ×4 at 0.1661 0.7607 0.6699
O ×4 at 0.6419 0.8220 0.6362
O ×4 at 0.7462 0.8279 0.4261
O ×4 at 0.7908 0.0085 0.0830
Volume 119.0 Å³ per formula unit, formation energy -20.89 eV per formula unit

### CeNiSb3
Space group Pbcm (No. 57), 60 atoms in the conventional cell
Cell: a = 12.501 Å, b = 6.182 Å, c = 18.312 Å
Ce ×4 at 0.3056 0.0573 0.2500
Ce ×8 at 0.2990 0.5260 0.4165
Ni ×8 at 0.9014 0.1710 0.8242
Ni ×4 at 0.8975 0.7500 0.0000
Sb ×8 at 0.5031 0.2930 0.3341
Sb ×8 at 0.7740 0.9744 0.5841
Sb ×8 at 0.9727 0.0420 0.4135
Sb ×4 at 0.9408 0.6869 0.2500
Sb ×4 at 0.5037 0.7500 0.5000
Sb ×4 at 0.2225 0.9444 0.7500
Volume 117.9 Å³ per formula unit, formation energy -3.79 eV per formula unit